# Relaxed crystal structures (computed, ±0.03 eV per atom)

### U
Space group P6/mmm (No. 191), 1 atoms in the conventional cell
Cell: a = 2.903 Å, c = 2.868 Å
U ×1 at 0.0000 0.0000 0.0000; neighbours 20 U at 2.87–4.08 Å
Volume 20.9 Å³ per formula unit, formation energy 0.37 eV per formula unit

### CaLa2WO6
Space group P-1 (No. 2), 10 atoms in the conventional cell
Cell: a = 5.694 Å, b = 5.695 Å, c = 5.760 Å, α = 62.71 °, β = 62.05 °, γ = 63.03 °
Ca ×1 at 0.5000 0.5000 0.5000; neighbours 6 O at 2.26–2.28 Å
La ×2 at 0.2433 0.2345 0.2334; neighbours 9 O at 2.34–3.26 Å
W ×1 at 0.0000 0.0000 0.0000; neighbours 6 O at 2.01–2.07 Å
O ×2 at 0.2272 0.8695 0.6641; neighbours 1 W at 2.02 Å, 1 Ca at 2.28 Å, 3 La at 2.39–3.09 Å
O ×2 at 0.8747 0.6580 0.2072; neighbours 1 W at 2.01 Å, 1 Ca at 2.28 Å, 3 La at 2.37–3.26 Å
O ×2 at 0.6615 0.2221 0.8596; neighbours 1 W at 2.07 Å, 1 Ca at 2.26 Å, 3 La at 2.34–3.14 Å
Volume 139.7 Å³ per formula unit, formation energy -30.80 eV per formula unit

### Mo3WTe2Se4S2
Space group P3m1 (No. 156), 12 atoms in the conventional cell
Cell: a = 3.295 Å, c = 35.703 Å
Te ×1 at 0.3333 0.6667 0.3373; neighbours 3 Mo at 2.68 Å, 6 Te at 3.29 Å
Te ×1 at 0.3333 0.6667 0.2315; neighbours 3 Mo at 2.68 Å, 6 Te at 3.29 Å
Mo ×1 at 0.3333 0.6667 0.0935; neighbours 6 Se at 2.52 Å
Mo ×1 at 0.3333 0.6667 0.4750; neighbours 6 Se at 2.52 Å
Mo ×1 at 0.6667 0.3333 0.2844; neighbours 6 Te at 2.68 Å, 6 Mo at 3.29 Å
W ×1 at 0.6667 0.3333 0.6500; neighbours 6 S at 2.44 Å
Se ×1 at 0.6667 0.3333 0.0470; neighbours 3 Mo at 2.52 Å
Se ×1 at 0.6667 0.3333 0.4285; neighbours 3 Mo at 2.52 Å
Se ×1 at 0.6667 0.3333 0.1400; neighbours 3 Mo at 2.53 Å
Se ×1 at 0.6667 0.3333 0.5215; neighbours 3 Mo at 2.52 Å
S ×1 at 0.3333 0.6667 0.6926; neighbours 3 W at 2.44 Å
S ×1 at 0.3333 0.6667 0.6073; neighbours 3 W at 2.44 Å
Volume 335.7 Å³ per formula unit, formation energy -7.54 eV per formula unit

* * *

# Relaxed crystal structures (±0.05 eV/atom)

### LiVSi2O6
Space group Pbca (No. 61), 80 atoms in the conventional cell
Cell: a = 5.264 Å, b = 18.007 Å, c = 8.580 Å
Li ×8 at 0.6156 0.3741 0.0089; neighbours 5 O at 2.02–2.33 Å
V ×8 at 0.6169 0.3751 0.6553; neighbours 6 O at 1.92–2.07 Å
Si ×8 at 0.7263 0.4752 0.3397; neighbours 4 O at 1.60–1.63 Å
Si ×8 at 0.4507 0.2745 0.3401; neighbours 4 O at 1.59–1.63 Å
O ×8 at 0.4499 0.4474 0.2780; neighbours 2 Si at 1.63 Å
O ×8 at 0.7791 0.4341 0.8360; neighbours 1 Si at 1.63 Å, 1 Li at 2.03 Å, 2 V at 2.06 Å
O ×8 at 0.7839 0.4372 0.5045; neighbours 1 Si at 1.60 Å, 1 V at 1.92 Å, 1 Li at 2.09 Å
O ×8 at 0.4512 0.3159 0.8344; neighbours 1 Si at 1.63 Å, 1 Li at 2.02 Å, 2 V at 2.06 Å
O ×8 at 0.9544 0.3096 0.9895; neighbours 1 Si at 1.59 Å, 1 V at 1.92 Å, 1 Li at 2.13 Å
O ×8 at 0.1839 0.3047 0.2663; neighbours 2 Si at 1.62 Å, 1 Li at 2.33 Å
Volume 101.7 Å³ per formula unit, formation energy -2.951 eV/atom

### NaLiBiNbO6
Space group F-43m (No. 216), 40 atoms in the conventional cell
Cell: a = 7.982 Å
Na ×4 at 0.7500 0.7500 0.2500; neighbours 12 O at 2.82 Å
Li ×4 at 0.2500 0.7500 0.2500
Nb ×4 at 0.5000 0.5000 0.5000; neighbours 6 O at 1.95 Å
Bi ×4 at 0.5000 0.5000 0.0000; neighbours 6 O at 2.04 Å
O ×24 at 0.2553 0.5000 0.5000; neighbours 1 Nb at 1.95 Å, 1 Bi at 2.04 Å, 2 Na at 2.82 Å
Volume 127.1 Å³ per formula unit, formation energy -1.845 eV/atom

### YSnO3
Space group P6_3/mmc (No. 194), 10 atoms in the conventional cell
Cell: a = 3.646 Å, c = 12.465 Å
Y ×2 at 0.0000 0.0000 0.0000; neighbours 8 O at 2.32–3.12 Å
Sn ×2 at 0.3333 0.6667 0.2500; neighbours 5 O at 2.10–2.14 Å
O ×4 at 0.6667 0.3333 0.9218; neighbours 1 Sn at 2.14 Å, 3 Y at 2.32 Å
O ×2 at 0.0000 0.0000 0.7500; neighbours 3 Sn at 2.10 Å, 2 Y at 3.12 Å
Volume 71.7 Å³ per formula unit, formation energy -2.675 eV/atom
Same arrangement of atoms: YbAlO3, YCrO3, YLuO3, YAlO3

### Zn5NiN4
Space group Pmn2_1 (No. 31), 20 atoms in the conventional cell
Cell: a = 6.465 Å, b = 4.953 Å, c = 7.195 Å
Zn ×4 at 0.2524 0.7082 0.5770; neighbours 3 N at 1.95–2.05 Å
Zn ×4 at 0.2478 0.7895 0.9458; neighbours 4 N at 2.01–2.18 Å
Zn ×2 at 0.0000 0.2642 0.7548; neighbours 4 N at 2.02–2.16 Å
Ni ×2 at 0.5000 0.2836 0.7629; neighbours 4 N at 2.00–2.19 Å
N ×4 at 0.7427 0.0384 0.7246; neighbours 4 Zn at 1.95–2.18 Å, 1 Ni at 2.00 Å
N ×2 at 0.0000 0.4882 0.4969; neighbours 1 Ni at 2.03 Å, 5 Zn at 2.04–2.16 Å
N ×2 at 0.0000 0.5186 0.9907; neighbours 5 Zn at 2.05–2.11 Å, 1 Ni at 2.19 Å
Volume 115.2 Å³ per formula unit, formation energy 0.146 eV/atom

### NaAlP2O7
Space group P2_1/c (No. 14), 44 atoms in the conventional cell
Cell: a = 7.181 Å, b = 7.641 Å, c = 9.287 Å, β = 111.78 °
Na ×4 at 0.2908 0.4751 0.2963; neighbours 8 O at 2.34–2.91 Å
Al ×4 at 0.7398 0.9903 0.7530; neighbours 6 O at 1.84–1.95 Å
P ×4 at 0.9269 0.7541 0.0475; neighbours 4 O at 1.49–1.60 Å
P ×4 at 0.3291 0.7078 0.0452; neighbours 4 O at 1.50–1.61 Å
O ×4 at 0.3120 0.6953 0.8786; neighbours 1 P at 1.51 Å, 1 Al at 1.94 Å, 1 Na at 2.62 Å
O ×4 at 0.8071 0.7899 0.8788; neighbours 1 P at 1.51 Å, 1 Al at 1.88 Å, 1 Na at 2.53 Å
O ×4 at 0.3573 0.8969 0.1005; neighbours 1 P at 1.52 Å, 1 Al at 1.95 Å, 2 Na at 2.42–2.86 Å
O ×4 at 0.9993 0.9186 0.1435; neighbours 1 P at 1.52 Å, 1 Al at 1.89 Å, 1 Na at 2.39 Å
O ×4 at 0.1225 0.8547 0.5589; neighbours 2 P at 1.60 Å, 1 Na at 2.46 Å
O ×4 at 0.4760 0.9160 0.6552; neighbours 1 P at 1.50 Å, 1 Al at 1.86 Å, 1 Na at 2.34 Å
O ×4 at 0.8134 0.8646 0.6130; neighbours 1 P at 1.49 Å, 1 Al at 1.84 Å, 1 Na at 2.91 Å
Volume 118.3 Å³ per formula unit, formation energy -2.830 eV/atom

### Sr2SmFeO6
Space group Fm-3m (No. 225), 40 atoms in the conventional cell
Cell: a = 8.097 Å
Sr ×8 at 0.7500 0.7500 0.7500; neighbours 12 O at 2.87 Å
Sm ×4 at 0.0000 0.0000 0.0000; neighbours 6 O at 2.20 Å
Fe ×4 at 0.0000 0.5000 0.0000; neighbours 6 O at 1.85 Å
O ×24 at 0.7281 0.0000 0.0000; neighbours 1 Fe at 1.85 Å, 1 Sm at 2.20 Å, 4 Sr at 2.87 Å
Volume 132.7 Å³ per formula unit, formation energy -2.645 eV/atom
Same arrangement of atoms: NaSr2ReO6, ZnPb2MoO6, Sr2HfTiO6, Ba2HgUO6